## Solid-state reactions, energies at 0 K (calculated)

2 Ag2Te + ZrSe2 = 2 Ag2Se + ZrTe2   126 ± 30 kJ/mol
3 AgBr + NdI3 = 3 AgI + NdBr3   -153 ± 7 kJ/mol
3 Rb2O + Gd2S3 = 3 Rb2S + Gd2O3   -764 ± 30 kJ/mol
3 CaO + 2 LuF3 = 3 CaF2 + Lu2O3   -343 ± 20 kJ/mol

* * *

2 KCl + MgF2 -> 2 KF + MgCl2   53 ± 1.2 kcal/mol
Cs2Te + CaI2 -> 2 CsI + CaTe   -41 ± 4 kcal/mol
SrI2 + BaBr2 -> SrBr2 + BaI2   -1 ± 1 kcal/mol
2 CdF2 + HfS2 -> 2 CdS + HfF4   -77 ± 5 kcal/mol
4 NdF3 + 3 ZrCl4 -> 4 NdCl3 + 3 ZrF4   -35 ± 5 kcal/mol
2 Ag3N + Gd2Se3 -> 3 Ag2Se + 2 GdN   -94 ± 10 kcal/mol
4 RbCl + ZrSe2 -> 2 Rb2Se + ZrCl4   113 ± 8 kcal/mol
2 BeI2 + ZrF4 -> 2 BeF2 + ZrI4   -55 ± 1.8 kcal/mol
3 SrO + 2 YI3 -> 3 SrI2 + Y2O3   -140 ± 5 kcal/mol
3 ZnS + La2Se3 -> 3 ZnSe + La2S3   -5 ± 8 kcal/mol